## Crystal structures (calculated, ±5 kJ/mol per atom)

### Dy6Cl13
Space group C2/c (No. 15), 76 atoms in the conventional cell
Cell: a = 41.447 Å, b = 6.611 Å, c = 7.023 Å, β = 98.49 °
Dy ×8 at 0.7042 0.2750 0.1275
Dy ×8 at 0.9612 0.2345 0.0097
Dy ×8 at 0.8798 0.2264 0.3521
Cl ×8 at 0.6618 0.4441 0.3947
Cl ×8 at 0.7565 0.0131 0.1046
Cl ×8 at 0.8207 0.4295 0.2161
Cl ×8 at 0.5332 0.8731 0.1153
Cl ×4 at 0.5000 0.4395 0.2500
Cl ×8 at 0.5796 0.4408 0.3179
Cl ×8 at 0.8963 0.3986 0.0150
Volume 475.9 Å³ per formula unit, formation energy −4496 kJ/mol

---

### LiCoS2O8
Space group P1 (No. 1), 36 atoms in the conventional cell
Cell: a = 8.172 Å, b = 8.185 Å, c = 8.720 Å, α = 116.75 °, β = 90.60 °, γ = 119.91 °
Li ×1 at 0.1612 0.3425 0.4648
Li ×1 at 0.7855 0.9576 0.3611
Li ×1 at 0.4010 0.1883 0.3657
Co ×1 at 0.3472 0.7066 0.0554
Co ×1 at 0.6471 0.2831 0.9286
Co ×1 at 0.8519 0.7056 0.5550
S ×1 at 0.4701 0.5109 0.2478
S ×1 at 0.7433 0.2132 0.2522
S ×1 at 0.0360 0.7754 0.2506
S ×1 at 0.9539 0.1985 0.7451
S ×1 at 0.2534 0.7945 0.7530
S ×1 at 0.5420 0.4979 0.7484
O ×1 at 0.5104 0.6249 0.9130
O ×1 at 0.1083 0.4024 0.9076
O ×1 at 0.3457 0.3583 0.3017
O ×1 at 0.2910 0.8187 0.9356
O ×1 at 0.6636 0.7003 0.3938
O ×1 at 0.3772 0.6138 0.2197
O ×1 at 0.6179 0.9945 0.2378
O ×1 at 0.9483 0.2989 0.3080
O ×1 at 0.2441 0.8634 0.2470
O ×1 at 0.9843 0.0243 0.7171
O ×1 at 0.9585 0.2212 0.5889
O ×1 at 0.3066 0.6539 0.6314
O ×1 at 0.6894 0.3588 0.3841
O ×1 at 0.0194 0.7347 0.4014
O ×1 at 0.9961 0.9391 0.2794
O ×1 at 0.7564 0.1325 0.7708
O ×1 at 0.0416 0.7026 0.6968
O ×1 at 0.3720 0.0189 0.7846
O ×1 at 0.6424 0.4055 0.7855
O ×1 at 0.3608 0.3196 0.5997
O ×1 at 0.6803 0.1736 0.0738
O ×1 at 0.6800 0.6573 0.6995
O ×1 at 0.9078 0.5666 0.0807
O ×1 at 0.5102 0.4008 0.0830
Volume 143.4 Å³ per formula unit, formation energy −1833 kJ/mol

---

### MoP5O15
Space group P2_1/m (No. 11), 42 atoms in the conventional cell
Cell: a = 5.183 Å, b = 13.744 Å, c = 8.332 Å, β = 103.09 °
Mo ×2 at 0.5000 0.0000 0.5000
P ×4 at 0.0057 0.6432 0.5154
P ×4 at 0.6596 0.4173 0.1619
P ×2 at 0.5443 0.2500 0.9591
O ×2 at 0.1673 0.7500 0.0158
O ×4 at 0.4668 0.1616 0.0792
O ×4 at 0.5022 0.0348 0.2879
O ×4 at 0.2841 0.1198 0.5192
O ×4 at 0.1659 0.5774 0.4304
O ×2 at 0.3475 0.2500 0.8042
O ×4 at 0.2185 0.5129 0.9262
O ×4 at 0.1205 0.6429 0.7036
O ×2 at 0.0481 0.7500 0.4621
Volume 289.0 Å³ per formula unit, formation energy −4326 kJ/mol

---

### Mn2H2CPO7
Space group P2_1/c (No. 14), 52 atoms in the conventional cell
Cell: a = 10.178 Å, b = 6.491 Å, c = 10.041 Å, β = 116.50 °
Mn ×4 at 0.8848 0.8524 0.0275
Mn ×4 at 0.7650 0.0223 0.2675
P ×4 at 0.8972 0.3477 0.1055
H ×4 at 0.7410 0.5305 0.2297
H ×4 at 0.6254 0.6198 0.2769
C ×4 at 0.4589 0.0459 0.0420
O ×4 at 0.9217 0.1722 0.0148
O ×4 at 0.9555 0.9018 0.2613
O ×4 at 0.7858 0.2961 0.1630
O ×4 at 0.6722 0.9069 0.0369
O ×4 at 0.8421 0.9668 0.4975
O ×4 at 0.7230 0.6443 0.2841
O ×4 at 0.5283 0.0655 0.1804
Volume 148.4 Å³ per formula unit, formation energy −2433 kJ/mol